## Relaxed crystal structures (calculated, ±1.2 kcal/mol per atom)

Li3Ni8O4F12
Space group P-1 (No. 2), 27 atoms in the conventional cell
Cell: a = 5.775 Å, b = 5.915 Å, c = 9.855 Å, α = 89.02 °, β = 73.16 °, γ = 61.22 °
Li ×1; neighbours 4 F at 1.97 Å, 2 O at 1.99 Å
Li ×2; neighbours 4 F at 1.81–1.93 Å
Ni ×1; neighbours 4 O at 1.91 Å, 2 F at 2.23 Å
Ni ×1; neighbours 4 O at 2.03 Å, 2 F at 2.17 Å
Ni ×2; neighbours 4 F at 1.97–2.08 Å, 2 O at 2.02 Å
Ni ×2; neighbours 4 F at 1.96–2.05 Å, 2 O at 2.11 Å
Ni ×2; neighbours 5 F at 1.95–2.03 Å, 1 O at 2.00 Å
O ×2; neighbours 4 Ni at 1.91–2.12 Å, 1 Li at 1.99 Å
O ×2; neighbours 5 Ni at 1.91–2.11 Å
F ×2; neighbours 1 Li at 1.98 Å, 3 Ni at 2.02–2.17 Å
F ×2; neighbours 1 Li at 1.97 Å, 3 Ni at 2.02–2.23 Å
F ×2; neighbours 1 Li at 1.86 Å, 2 Ni at 1.97 Å
F ×2; neighbours 1 Li at 1.93 Å, 3 Ni at 2.03–2.05 Å
F ×2; neighbours 1 Li at 1.81 Å, 2 Ni at 1.95–2.00 Å
F ×2; neighbours 1 Li at 1.82 Å, 2 Ni at 1.96 Å
Volume 279.4 Å³ per formula unit, formation energy -1290 kcal/mol

CuH12N2O2F4
Space group C2/c (No. 15), 84 atoms in the conventional cell
Cell: a = 10.655 Å, b = 9.002 Å, c = 7.226 Å, β = 108.68 °
Cu ×4; neighbours 4 F at 1.91–2.28 Å, 2 O at 1.97 Å
H ×8; neighbours 1 N at 1.03 Å
H ×8; neighbours 1 N at 1.03 Å
H ×8; neighbours 1 N at 1.03 Å
H ×8; neighbours 1 N at 1.03 Å
H ×8; neighbours 1 O at 0.98 Å
H ×8; neighbours 1 O at 0.99 Å
N ×8; neighbours 4 H at 1.03 Å
O ×8; neighbours 2 H at 0.98 Å, 1 Cu at 1.97 Å
F ×4; neighbours 1 Cu at 1.91 Å
F ×4; neighbours 1 Cu at 1.92 Å
F ×8; neighbours 1 Cu at 2.28 Å
Volume 164.1 Å³ per formula unit, formation energy -544 kcal/mol

Ca2SnS4
Space group P2_1/c (No. 14), 28 atoms in the conventional cell
Cell: a = 6.703 Å, b = 6.955 Å, c = 15.356 Å, β = 106.11 °
Ca ×4; neighbours 7 S at 2.85–3.52 Å
Ca ×4; neighbours 7 S at 2.80–3.40 Å
Sn ×4; neighbours 4 S at 2.35–2.39 Å
S ×4; neighbours 1 Sn at 2.39 Å, 4 Ca at 2.82–3.40 Å
S ×4; neighbours 1 Sn at 2.38 Å, 4 Ca at 2.85–3.14 Å
S ×4; neighbours 1 Sn at 2.36 Å, 3 Ca at 2.81–2.93 Å
S ×4; neighbours 1 Sn at 2.35 Å, 3 Ca at 2.80–3.52 Å
Volume 172.0 Å³ per formula unit, formation energy -245 kcal/mol

Ca2Bi10O17
Space group P1 (No. 1), 29 atoms in the conventional cell
Cell: a = 7.756 Å, b = 7.860 Å, c = 9.724 Å, α = 101.08 °, β = 90.96 °, γ = 116.24 °
Ca ×1; neighbours 7 O at 2.35–2.88 Å
Ca ×1; neighbours 7 O at 2.34–2.56 Å
Bi ×1; neighbours 5 O at 2.08–2.77 Å
Bi ×1; neighbours 5 O at 2.05–2.80 Å
Bi ×1; neighbours 4 O at 1.99–2.29 Å
Bi ×1; neighbours 4 O at 2.00–2.28 Å
Bi ×1; neighbours 5 O at 2.13–2.77 Å
Bi ×1; neighbours 6 O at 2.16–2.92 Å
Bi ×1; neighbours 4 O at 2.04–2.32 Å
Bi ×1; neighbours 4 O at 2.06–2.30 Å
Bi ×1; neighbours 4 O at 2.07–2.22 Å
Bi ×1; neighbours 4 O at 2.01–2.28 Å
O ×1; neighbours 3 Bi at 2.11–2.35 Å, 1 Ca at 2.56 Å
O ×1; neighbours 2 Bi at 2.05–2.23 Å, 1 Ca at 2.34 Å
O ×1; neighbours 3 Bi at 2.22–2.29 Å, 1 Ca at 2.56 Å
O ×1; neighbours 4 Bi at 2.13–2.58 Å
O ×1; neighbours 3 Bi at 2.15–2.25 Å
O ×1; neighbours 1 Bi at 1.99 Å, 2 Ca at 2.35–2.45 Å
O ×1; neighbours 1 Bi at 2.00 Å, 2 Ca at 2.36–2.49 Å
O ×1; neighbours 4 Bi at 2.11–2.77 Å
O ×1; neighbours 4 Bi at 2.21–2.92 Å
O ×1; neighbours 2 Bi at 2.04–2.44 Å, 2 Ca at 2.48–2.53 Å
O ×1; neighbours 2 Bi at 2.06–2.16 Å, 2 Ca at 2.44–2.88 Å
O ×1; neighbours 3 Bi at 2.09–2.80 Å
O ×1; neighbours 3 Bi at 2.07–2.77 Å, 1 Ca at 2.46 Å
O ×1; neighbours 2 Bi at 2.01–2.37 Å, 1 Ca at 2.36 Å
O ×1; neighbours 2 Bi at 2.08–2.12 Å, 1 Ca at 2.49 Å
O ×1; neighbours 3 Bi at 2.13–2.18 Å
O ×1; neighbours 3 Bi at 2.15–2.28 Å
Volume 518.3 Å³ per formula unit, formation energy -963 kcal/mol

MgCoH16Cl4O8
Space group P-1 (No. 2), 30 atoms in the conventional cell
Cell: a = 6.047 Å, b = 6.275 Å, c = 8.416 Å, α = 81.30 °, β = 88.90 °, γ = 84.89 °
Mg ×1; neighbours 6 O at 2.04–2.07 Å
Co ×1; neighbours 2 O at 2.05 Å, 4 Cl at 2.44–2.47 Å
H ×2; neighbours 1 O at 0.97 Å
H ×2; neighbours 1 O at 0.97 Å
H ×2; neighbours 1 O at 0.97 Å
H ×2; neighbours 1 O at 0.97 Å
H ×2; neighbours 1 O at 0.97 Å
H ×2; neighbours 1 O at 0.97 Å
H ×2; neighbours 1 O at 0.97 Å
H ×2; neighbours 1 O at 0.97 Å
Cl ×2; neighbours 1 Co at 2.44 Å
Cl ×2; neighbours 1 Co at 2.47 Å
O ×2; neighbours 2 H at 0.97 Å, 1 Co at 2.05 Å
O ×2; neighbours 2 H at 0.97 Å, 1 Mg at 2.06 Å
O ×2; neighbours 2 H at 0.97 Å, 1 Mg at 2.04 Å
O ×2; neighbours 2 H at 0.97 Å, 1 Mg at 2.07 Å
Volume 314.4 Å³ per formula unit, formation energy -874 kcal/mol

Co2Al9
Space group P2_1/c (No. 14), 22 atoms in the conventional cell
Cell: a = 6.182 Å, b = 6.249 Å, c = 8.520 Å, β = 94.93 °
Al ×2; neighbours 2 Co at 2.37 Å, 8 Al at 2.68–2.77 Å
Al ×4; neighbours 2 Co at 2.43–2.48 Å, 7 Al at 2.69–2.90 Å
Al ×4; neighbours 2 Co at 2.44–2.45 Å, 8 Al at 2.68–3.02 Å
Al ×4; neighbours 2 Co at 2.48–2.52 Å, 10 Al at 2.69–2.90 Å
Al ×4; neighbours 2 Co at 2.46–2.48 Å, 8 Al at 2.72–3.02 Å
Co ×4; neighbours 9 Al at 2.37–2.52 Å
Volume 164.0 Å³ per formula unit, formation energy -80 kcal/mol